Mixtures of solids and their lowest-energy products at 0 K (computed)

BF3 + IrF3: no products of lower energy found
RhBr3 + Al -> Rh + AlBr3   -71 ± 2 kcal/mol

* * *

SmF3 + SnF4 = SmSnF7   -0.67 ± 0.07 eV
PtSe2 + Li2Se: no products of lower energy found
PrI3 + BiI3: no products of lower energy found
LuBr3 + PbBr2: no products of lower energy found
4 AsI3 + 3 Sn = 4 As + 3 SnI4   -3.39 ± 0.4 eV
EuSe + Fe: no products of lower energy found
SmF3 + XeF4: no products of lower energy found
SnBr4 + 2 Mn = Sn + 2 MnBr2   -4.10 ± 0.14 eV
EuN + GdN: no products of lower energy found
13 MnBr2 + 12 Sm = 13 Mn + 2 Sm6Br13   -35.85 ± 0.8 eV

* * *

PtCl2 + PCl3: no products of lower energy found

YF3 + GaF3: no products of lower energy found

TbCl3 + 3 Cs -> Tb + 3 CsCl
Formation energies (kcal/mol): TbCl3 -242; Cs 0; Tb 0; CsCl -106.
ΔE = 1×(0) + 3×(-106) − 1×(-242) − 3×(0) = -76 ± 3 kcal/mol

AlF3 + Mn: no products of lower energy found

SrTe + Ag: no products of lower energy found

AcI3 + Fe: no products of lower energy found

Yb2S3 + Mg -> MgS + 2 YbS
Formation energies (kcal/mol): Yb2S3 -236; Mg 0; MgS -81; YbS -110.
ΔE = 1×(-81) + 2×(-110) − 1×(-236) − 1×(0) = -65 ± 5 kcal/mol

3 CdF2 + 2 Er -> 3 Cd + 2 ErF3
Formation energies (kcal/mol): CdF2 -168.6; Er 0.0; Cd 0.0; ErF3 -408.0.
ΔE = 3×(0.0) + 2×(-408.0) − 3×(-168.6) − 2×(0.0) ≈ -310 ± 5 kcal/mol

* * *

PdTe2 + BaTe: no products of lower energy found
2 As2O5 + 5 Ti -> 4 As + 5 TiO2   -698 ± 9 kcal/mol
ScBr3 + Ni: no products of lower energy found
IrTe2 + HgTe: no products of lower energy found
SiBr4 + YbBr3: no products of lower energy found
DyBr3 + TbBr3: no products of lower energy found
Nd2Se3 + 3 Ca -> 2 Nd + 3 CaSe   -66 ± 7 kcal/mol
EuO + 2 Li -> Eu + Li2O   -1 ± 1.8 kcal/mol